## Reactions of Bi2Se3 with selenides of the alkali metals (computed, ±12 kJ/mol)

Na: reaction Na2Se + Bi2Se3 = 2 NaBiSe2; reaction energy per formula unit formed −31 kJ/mol. K: reaction K2Se + Bi2Se3 = 2 KBiSe2; reaction energy per formula unit formed −38 kJ/mol. Cs: reaction Cs2Se + Bi2Se3 = 2 CsBiSe2; reaction energy per formula unit formed −4 kJ/mol.

---

## Reactions of Cr2S3 with sulfides of the alkali metals (±30 kJ/mol)

element  reaction                    reaction energy per formula unit formed (kJ/mol)  change in volume (%)
K        K2S + 5 Cr2S3 = 2 KCr5S8    -105                                              -2.9
Rb       Rb2S + 5 Cr2S3 = 2 RbCr5S8  -121                                              -4.4
Cs       Cs2S + 5 Cr2S3 = 2 CsCr5S8  -126                                              -2.9

---

## Reactions of Cr2S3 with sulfides of the alkali metals (±2 kcal/mol)

| element | reaction | energy per formula unit of product (kcal/mol) | change in volume (%) |
| --- | --- | --- | --- |
| Li | Li2S + Cr2S3 → 2 LiCrS2 | -8 | -5.1 |
| Na | Na2S + Cr2S3 → 2 NaCrS2 | -13 | -8.5 |
| K | K2S + Cr2S3 → 2 KCrS2 | -13 | -13.2 |

---

## Reactions of Er2Se3 with selenides of the alkali metals (±0.12 eV)

element: Li, Na, Rb
reaction: Li2Se + Er2Se3 ⟶ 2 LiErSe2, Na2Se + Er2Se3 ⟶ 2 NaErSe2, Rb2Se + Er2Se3 ⟶ 2 RbErSe2
energy per formula unit of product (eV): -0.27, -0.64, -0.83
change in volume (%): -6.9, -8.1, -10.5